## Relaxed crystal structures (calculated, ±0.05 eV/atom)

Sr4GeN4
Space group C2/c (No. 15), 36 atoms in the conventional cell
Cell: a = 6.687 Å, b = 11.868 Å, c = 8.478 Å, β = 105.76 °
Sr ×8 at 0.2647 0.1459 0.8661; neighbours 5 N at 2.50–2.82 Å
Sr ×8 at 0.8518 0.1126 0.0578; neighbours 5 N at 2.46–2.80 Å
Ge ×4 at 0.5000 0.1243 0.2500; neighbours 4 N at 1.91 Å
N ×8 at 0.4529 0.2299 0.4081; neighbours 1 Ge at 1.92 Å, 5 Sr at 2.46–2.80 Å
N ×8 at 0.2521 0.0395 0.1605; neighbours 1 Ge at 1.91 Å, 5 Sr at 2.54–2.82 Å
Volume 161.9 Å³ per formula unit, formation energy -0.714 eV/atom

Sr3Ge2N2
Space group P2_1/m (No. 11), 14 atoms in the conventional cell
Cell: a = 8.989 Å, b = 3.856 Å, c = 9.613 Å, β = 112.46 °
Sr ×2 at 0.6179 0.7500 0.3528; neighbours 2 N at 2.61 Å, 3 Ge at 3.35–3.65 Å
Sr ×2 at 0.0203 0.7500 0.6704; neighbours 5 N at 2.53–2.77 Å, 1 Ge at 3.51 Å
Sr ×2 at 0.8167 0.7500 0.9436; neighbours 3 N at 2.50–2.63 Å, 3 Ge at 3.31–3.61 Å
Ge ×2 at 0.4145 0.7500 0.9430; neighbours 2 Ge at 2.45 Å, 7 Sr at 3.31–3.65 Å
Ge ×2 at 0.7415 0.2500 0.6512; neighbours 2 N at 1.88 Å
N ×2 at 0.0694 0.7500 0.1742; neighbours 1 Ge at 1.88 Å, 5 Sr at 2.50–2.74 Å
N ×2 at 0.1855 0.7500 0.5079; neighbours 1 Ge at 1.88 Å, 5 Sr at 2.53–2.77 Å
Volume 153.9 Å³ per formula unit, formation energy -0.741 eV/atom

Sr3Ge2N4
Space group Pnna (No. 52), 36 atoms in the conventional cell
Cell: a = 5.995 Å, b = 10.045 Å, c = 9.665 Å
Sr ×8 at 0.1228 0.3389 0.5703; neighbours 5 N at 2.42–2.88 Å
Sr ×4 at 0.7500 0.5000 0.1096; neighbours 8 N at 2.70–3.43 Å
Ge ×4 at 0.5484 0.2500 0.7500; neighbours 4 N at 2.03–2.20 Å, 2 Ge at 2.79 Å
Ge ×4 at 0.7500 0.5000 0.7666; neighbours 4 N at 1.84–1.93 Å, 2 Ge at 2.79 Å
N ×8 at 0.5095 0.4503 0.6606; neighbours 2 Ge at 1.84–2.20 Å, 4 Sr at 2.42–2.76 Å
N ×8 at 0.7590 0.1567 0.6175; neighbours 2 Ge at 1.93–2.03 Å, 5 Sr at 2.70–3.43 Å
Volume 145.5 Å³ per formula unit, formation energy -0.487 eV/atom

Ge2TeN2
Space group Cmc2_1 (No. 36), 20 atoms in the conventional cell
Cell: a = 12.298 Å, b = 5.817 Å, c = 5.261 Å
Ge ×8 at 0.8073 0.3495 0.3788; neighbours 3 N at 1.85 Å, 1 Te at 2.57 Å
Te ×4 at 0.0000 0.7640 0.0226; neighbours 2 Ge at 2.57 Å
N ×8 at 0.7615 0.3887 0.7119; neighbours 3 Ge at 1.85 Å
Volume 94.1 Å³ per formula unit, formation energy 0.098 eV/atom

## Relaxed crystal structures (±0.05 eV per atom)

TiGe4N4
Space group P-1 (No. 2), 18 atoms in the conventional cell
Cell: a = 5.151 Å, b = 6.570 Å, c = 7.670 Å, α = 98.02 °, β = 95.39 °, γ = 109.34 °
Ti ×2 at 0.3186 0.1090 0.7553; neighbours 4 N at 1.84–2.16 Å, 4 Ge at 2.66–2.90 Å
Ge ×2 at 0.6451 0.4435 0.1391; neighbours 3 N at 1.89–1.98 Å, 2 Ge at 2.48–2.81 Å
Ge ×2 at 0.0819 0.7954 0.9361; neighbours 2 N at 1.92 Å, 1 Ge at 2.48 Å, 1 Ti at 2.66 Å
Ge ×2 at 0.7566 0.4637 0.5526; neighbours 3 N at 1.98–2.03 Å, 1 Ge at 2.62 Å
Ge ×2 at 0.7455 0.0061 0.6291; neighbours 3 N at 1.93–2.05 Å, 3 Ti at 2.73–2.90 Å
N ×2 at 0.3826 0.4007 0.6407; neighbours 3 Ge at 1.89–2.03 Å, 1 Ti at 2.16 Å
N ×2 at 0.2770 0.3136 0.9882; neighbours 3 Ge at 1.93–1.98 Å, 1 Ti at 2.15 Å
N ×2 at 0.6879 0.1700 0.8414; neighbours 1 Ti at 1.84 Å, 2 Ge at 1.92 Å
N ×2 at 0.6563 0.1567 0.4270; neighbours 3 Ge at 1.96–2.05 Å, 1 Ti at 2.13 Å
Volume 119.9 Å³ per formula unit, formation energy -0.48 eV per formula unit

VGeN2
Space group Pnma (No. 62), 16 atoms in the conventional cell
Cell: a = 6.274 Å, b = 3.401 Å, c = 9.408 Å
V ×4 at 0.0342 0.7500 0.6102; neighbours 5 N at 1.79–2.41 Å, 2 V at 2.72 Å
Ge ×4 at 0.0562 0.7500 0.1157; neighbours 3 N at 1.92–2.08 Å, 2 Ge at 2.85 Å
N ×4 at 0.1299 0.2500 0.2338; neighbours 2 V at 1.79–2.41 Å, 2 Ge at 2.08 Å
N ×4 at 0.1502 0.2500 0.5585; neighbours 3 V at 1.91–1.96 Å, 1 Ge at 1.92 Å
Volume 50.2 Å³ per formula unit, formation energy -0.87 eV per formula unit

V3GeN
Space group Cmcm (No. 63), 20 atoms in the conventional cell
Cell: a = 3.010 Å, b = 10.161 Å, c = 7.748 Å
V ×4 at 0.0000 0.0360 0.2500; neighbours 2 N at 1.97 Å, 3 Ge at 2.58–2.98 Å, 4 V at 2.75 Å
V ×8 at 0.0000 0.3722 0.4557; neighbours 2 N at 2.02 Å, 3 Ge at 2.56 Å, 3 V at 2.69–2.75 Å
Ge ×4 at 0.5000 0.2424 0.2500; neighbours 9 V at 2.56–2.98 Å
N ×4 at 0.0000 0.0000 0.5000; neighbours 6 V at 1.97–2.02 Å
Volume 59.2 Å³ per formula unit, formation energy -3.78 eV per formula unit